Li2CrTiO4 polymorphs (computed, ±7 meV/atom)

A) P2/m, 70.7 Å³ per formula unit, relative energy 2 meV/atom
   Li: 6 O at 2.10–2.14 Å
   Ti: 6 O at 2.01–2.04 Å
   Cr: 6 O at 2.00 Å
   O: 1 to 2 Cr at 2.00 Å, 1 to 2 Ti at 2.01–2.04 Å, 3 Li at 2.10–2.14 Å

B) C2, 70.8 Å³ per formula unit, relative energy 0 meV/atom
   Li: 6 O at 2.05–2.18 Å
   Ti: 6 O at 1.98–2.09 Å, 0 to 1 Ti at 2.77 Å
   Cr: 6 O at 1.99–2.03 Å
   O: 1 to 2 Cr at 1.99–2.03 Å, 1 to 2 Ti at 1.98–2.09 Å, 3 Li at 2.05–2.18 Å

C) I-4m2, 68.6 Å³ per formula unit, relative energy 10 meV/atom
   Li: 6 O at 2.02–2.21 Å
   Ti: 6 O at 2.02–2.03 Å
   Cr: 6 O at 2.01 Å
   O: 1 to 2 Cr at 2.01 Å, 3 Li at 2.02–2.21 Å, 1 to 2 Ti at 2.02–2.03 Å

D) P1, 68.9 Å³ per formula unit, relative energy 10 meV/atom
   Li: 6 O at 2.00–2.29 Å
   Ti: 6 O at 1.99–2.08 Å
   Cr: 6 O at 2.00–2.04 Å
   O: 1 to 2 Cr at 2.00–2.04 Å, 3 Li at 2.00–2.29 Å, 1 to 2 Ti at 1.99–2.08 Å

E) Imma, 70.8 Å³ per formula unit, relative energy 1 meV/atom
   Li: 6 O at 2.10–2.14 Å
   Ti: 6 O at 2.02–2.04 Å
   Cr: 6 O at 2.00 Å
   O: 1 to 2 Cr at 2.00 Å, 1 to 2 Ti at 2.02–2.04 Å, 3 Li at 2.10–2.14 Å


Li2CrVH2P2O10 polymorphs

A) P-1, 170.5 Å³ per formula unit, relative energy 1 meV/atom; a = 5.079 Å, b = 7.237 Å, c = 14.819 Å, α = 93.9 °, β = 92.2 °, γ = 109.3 °
   Li: 5 O at 1.95–2.13 Å
   V: 6 O at 1.96–2.03 Å
   Cr: 6 O at 1.95–2.00 Å
   P: 4 O at 1.52–1.55 Å
   H: 1 O at 0.98 Å
   O: 0 to 1 H at 0.98 Å, 0 to 2 Li at 1.95–2.13 Å, 0 to 1 Cr at 1.95–2.00 Å, 0 to 1 V at 1.96–2.03 Å, 0 to 1 P at 1.52–1.55 Å

B) P-1, 170.4 Å³ per formula unit, relative energy 3 meV/atom; a = 5.086 Å, b = 5.288 Å, c = 7.210 Å, α = 106.4 °, β = 109.0 °, γ = 97.6 °
   Li: 5 O at 1.97–2.12 Å
   V: 6 O at 1.98–2.01 Å
   Cr: 6 O at 1.97–1.99 Å
   P: 4 O at 1.53–1.55 Å
   H: 1 O at 0.98 Å
   O: 0 to 1 H at 0.98 Å, 0 to 2 Li at 1.97–2.12 Å, 0 to 1 Cr at 1.97–1.99 Å, 0 to 1 V at 1.98–2.01 Å, 0 to 1 P at 1.53–1.55 Å

C) P-1, 170.6 Å³ per formula unit, relative energy 0 meV/atom; a = 5.076 Å, b = 5.307 Å, c = 7.248 Å, α = 106.7 °, β = 109.5 °, γ = 97.6 °
   Li: 5 O at 1.95–2.12 Å
   V: 6 O at 1.98–2.04 Å
   Cr: 6 O at 1.95–2.00 Å
   P: 4 O at 1.53–1.54 Å
   H: 1 O at 0.98 Å
   O: 0 to 1 H at 0.98 Å, 0 to 2 Li at 1.95–2.12 Å, 0 to 1 Cr at 1.95–2.00 Å, 0 to 1 V at 1.98–2.04 Å, 0 to 1 P at 1.53–1.54 Å

D) P-1, 170.5 Å³ per formula unit, relative energy 2 meV/atom; a = 5.081 Å, b = 7.232 Å, c = 10.401 Å, α = 104.1 °, β = 97.1 °, γ = 109.3 °
   Li: 5 O at 1.95–2.13 Å
   V: 6 O at 1.97–2.03 Å
   Cr: 6 O at 1.95–2.00 Å
   P: 4 O at 1.52–1.55 Å
   H: 1 O at 0.98 Å
   O: 0 to 1 H at 0.98 Å, 0 to 2 Li at 1.95–2.13 Å, 0 to 1 Cr at 1.95–2.00 Å, 0 to 1 V at 1.97–2.03 Å, 0 to 1 P at 1.52–1.55 Å

E) P1, 170.5 Å³ per formula unit, relative energy 1 meV/atom; a = 5.300 Å, b = 7.272 Å, c = 14.297 Å, α = 95.0 °, β = 92.9 °, γ = 110.7 °
   Li: 5 O at 1.95–2.13 Å
   V: 6 O at 1.97–2.04 Å
   Cr: 6 O at 1.95–2.00 Å
   P: 4 O at 1.53–1.55 Å
   H: 1 O at 0.98 Å
   O: 0 to 1 P at 1.53–1.55 Å, 0 to 2 V at 1.97–2.04 Å, 0 to 2 Li at 1.95–2.13 Å, 0 to 2 Cr at 1.95–2.00 Å, 0 to 1 H at 0.98 Å


Li2CrVO4 polymorphs

1) C2/m, 69.7 Å³ per formula unit, relative energy 2 meV/atom; a = 10.083 Å, b = 5.815 Å, c = 5.804 Å, β = 125.0 °
   Li: 6 O at 2.09–2.13 Å
   V: 6 O at 1.99–2.04 Å
   Cr: 6 O at 1.99 Å
   O: 1 to 2 Cr at 1.99 Å, 1 to 2 V at 1.99–2.04 Å, 3 Li at 2.09–2.13 Å
2) C2/c, 69.8 Å³ per formula unit, relative energy 0 meV/atom; a = 10.139 Å, b = 5.809 Å, c = 5.020 Å, β = 109.2 °
   Li: 6 O at 2.09–2.15 Å
   V: 6 O at 2.01 Å
   Cr: 6 O at 1.99 Å
   O: 1 to 2 Cr at 1.99 Å, 1 to 2 V at 2.01 Å, 3 Li at 2.09–2.15 Å
3) P2/c, 69.8 Å³ per formula unit, relative energy 0 meV/atom; a = 5.068 Å, b = 5.810 Å, c = 5.020 Å, β = 109.2 °
   Li: 6 O at 2.10–2.15 Å
   V: 6 O at 2.01 Å
   Cr: 6 O at 1.99 Å
   O: 1 to 2 Cr at 1.99 Å, 1 to 2 V at 2.01 Å, 3 Li at 2.10–2.15 Å
4) P-1, 69.9 Å³ per formula unit, relative energy 0 meV/atom; a = 5.065 Å, b = 5.814 Å, c = 7.669 Å, α = 79.2 °, β = 71.2 °, γ = 89.9 °
   Li: 6 O at 2.08–2.17 Å
   V: 6 O at 2.00–2.03 Å
   Cr: 6 O at 1.99 Å
   O: 1 to 2 Cr at 1.99 Å, 1 to 2 V at 2.00–2.03 Å, 3 Li at 2.08–2.17 Å


Li2CrVP2O8F2 polymorphs (±10 kJ/mol)

1) P-1, 168.9 Å³ per formula unit, relative energy 1.8 kJ/mol
   Li: 1 F at 1.88 Å, 4 O at 2.00–2.21 Å
   V: 4 O at 1.92–2.00 Å, 2 F at 1.99 Å
   Cr: 2 F at 1.92 Å, 4 O at 1.93–1.99 Å
   P: 4 O at 1.51–1.55 Å
   O: 1 P at 1.51–1.55 Å, 0 to 1 Cr at 1.93–1.99 Å, 0 to 2 Li at 2.00–2.21 Å, 0 to 1 V at 1.92–2.00 Å
   F: 1 Li at 1.88 Å, 1 Cr at 1.92 Å, 1 V at 1.99 Å
2) P-1, 168.9 Å³ per formula unit, relative energy 0.8 kJ/mol
   Li: 1 F at 1.88 Å, 4 O at 2.01–2.19 Å
   V: 4 O at 1.93–2.00 Å, 2 F at 1.99 Å
   Cr: 2 F at 1.92 Å, 4 O at 1.93–1.98 Å
   P: 4 O at 1.51–1.56 Å
   O: 1 P at 1.51–1.56 Å, 0 to 1 V at 1.93–2.00 Å, 0 to 2 Li at 2.01–2.19 Å, 0 to 1 Cr at 1.93–1.98 Å
   F: 1 Li at 1.88 Å, 1 Cr at 1.92 Å, 1 V at 1.99 Å
3) P-1, 168.8 Å³ per formula unit, relative energy 0.0 kJ/mol
   Li: 1 F at 1.88 Å, 4 O at 2.01–2.21 Å
   V: 4 O at 1.93–2.00 Å, 2 F at 1.99 Å
   Cr: 2 F at 1.92 Å, 4 O at 1.93–1.98 Å
   P: 4 O at 1.51–1.55 Å
   O: 1 P at 1.51–1.55 Å, 0 to 1 Cr at 1.93–1.98 Å, 0 to 2 Li at 2.01–2.21 Å, 0 to 1 V at 1.93–2.00 Å
   F: 1 Li at 1.88 Å, 1 Cr at 1.92 Å, 1 V at 1.99 Å
4) P-1, 169.0 Å³ per formula unit, relative energy 3.3 kJ/mol
   Li: 1 F at 1.89 Å, 4 O at 2.00–2.18 Å
   V: 4 O at 1.93–2.00 Å, 2 F at 1.99 Å
   Cr: 2 F at 1.93 Å, 4 O at 1.95 Å
   P: 4 O at 1.51–1.55 Å
   O: 1 P at 1.51–1.55 Å, 0 to 1 V at 1.93–2.00 Å, 0 to 2 Li at 2.00–2.18 Å, 0 to 1 Cr at 1.95 Å
   F: 1 Li at 1.89 Å, 1 Cr at 1.93 Å, 1 V at 1.99 Å
5) P1, 168.9 Å³ per formula unit, relative energy 2.2 kJ/mol
   Li: 1 F at 1.87–1.91 Å, 4 O at 2.00–2.22 Å
   V: 4 O at 1.93–2.00 Å, 2 F at 1.97–2.00 Å
   Cr: 2 F at 1.92–1.94 Å, 4 O at 1.92–1.98 Å
   P: 4 O at 1.51–1.56 Å
   O: 1 P at 1.51–1.56 Å, 0 to 1 V at 1.93–2.00 Å, 0 to 2 Li at 2.00–2.22 Å, 0 to 1 Cr at 1.92–1.98 Å
   F: 1 Li at 1.87–1.91 Å, 0 to 2 V at 1.97–2.00 Å, 0 to 2 Cr at 1.92–1.94 Å


Li2CrVP4O14 polymorphs (±3 kcal/mol)

A) P1, 251.3 Å³ per formula unit, energy above the lowest 0.0 kcal/mol; a = 4.777 Å, b = 6.930 Å, c = 8.030 Å, α = 89.7 °, β = 89.8 °, γ = 71.0 °
   Li: 4 O at 1.94–2.05 Å
   V: 6 O at 1.95–2.04 Å
   Cr: 6 O at 1.94–2.00 Å
   P: 4 O at 1.50–1.61 Å
   O: 1 to 2 P at 1.50–1.61 Å, 0 to 1 V at 1.95–2.04 Å, 0 to 1 Li at 1.94–2.05 Å, 0 to 1 Cr at 1.94–2.00 Å
B) P2_1, 251.3 Å³ per formula unit, energy above the lowest 0.1 kcal/mol; a = 6.928 Å, b = 8.029 Å, c = 9.556 Å, β = 109.0 °
   Li: 4 O at 1.94–2.05 Å
   V: 6 O at 1.95–2.03 Å
   Cr: 6 O at 1.94–2.00 Å
   P: 4 O at 1.50–1.61 Å
   O: 1 to 2 P at 1.50–1.61 Å, 0 to 1 Cr at 1.94–2.00 Å, 0 to 1 Li at 1.94–2.05 Å, 0 to 1 V at 1.95–2.03 Å


Li2Cu2F5 polymorphs (±1.4 kcal/mol)

A) P-1, 97.0 Å³ per formula unit, energy above the lowest 0.0 kcal/mol; a = 3.036 Å, b = 6.144 Å, c = 10.651 Å, α = 89.4 °, β = 87.5 °, γ = 78.0 °
   Li: 4 to 6 F at 1.86–2.06 Å
   Cu: 2 to 5 F at 1.84–2.18 Å
   F: 1 to 2 Cu at 1.84–2.18 Å, 1 to 3 Li at 1.86–2.06 Å

B) P-1, 94.7 Å³ per formula unit, energy above the lowest 12.9 kcal/mol; a = 2.972 Å, b = 6.883 Å, c = 9.263 Å, α = 91.6 °, β = 91.2 °, γ = 90.8 °
   Li: 6 F at 1.90–2.35 Å
   Cu: 3 to 4 F at 1.80–2.16 Å
   F: 1 to 3 Cu at 1.80–2.16 Å, 1 to 3 Li at 1.90–2.35 Å

C) Pna2_1, 96.3 Å³ per formula unit, energy above the lowest 2.5 kcal/mol; a = 10.086 Å, b = 3.026 Å, c = 12.623 Å
   Li: 5 to 6 F at 1.86–2.28 Å
   Cu: 3 to 5 F at 1.87–2.24 Å
   F: 1 to 3 Cu at 1.87–2.24 Å, 1 to 3 Li at 1.86–2.28 Å

D) Pnma, 93.4 Å³ per formula unit, energy above the lowest 0.8 kcal/mol; a = 15.469 Å, b = 2.878 Å, c = 8.394 Å
   Li: 6 F at 1.93–2.18 Å
   Cu: 2 to 5 F at 1.83–2.24 Å
   F: 1 to 2 Cu at 1.83–2.24 Å, 1 to 5 Li at 1.93–2.18 Å